Crystal structures (computed, machine-learned potential, ±0.05 eV/atom)

### Li4Mn3NbO8
Space group Cc (No. 9), 64 atoms in the conventional cell
Cell: a = 10.213 Å, b = 6.155 Å, c = 10.473 Å, β = 108.46 °
Li ×4 at 0.5000 0.2560 0.2498; neighbours 6 O at 2.21–2.34 Å
Li ×4 at 0.0002 0.2512 0.2499; neighbours 6 O at 2.12–2.16 Å
Li ×4 at 0.4919 0.4805 0.9875; neighbours 5 O at 2.03–2.25 Å
Li ×4 at 0.5080 0.0188 0.5121; neighbours 5 O at 2.02–2.25 Å
Mn ×4 at 0.2498 0.7461 0.5000; neighbours 6 O at 2.11–2.19 Å
Mn ×4 at 0.2497 0.4993 0.7501; neighbours 6 O at 1.90–2.24 Å
Mn ×4 at 0.2507 0.0008 0.2501; neighbours 6 O at 2.14–2.22 Å
Nb ×4 at 0.2501 0.7594 0.0001; neighbours 6 O at 1.97–2.05 Å
O ×4 at 0.3573 0.2744 0.8588; neighbours 3 Mn at 1.90–2.14 Å, 2 Li at 2.04–2.12 Å
O ×4 at 0.1427 0.2754 0.1415; neighbours 3 Mn at 1.90–2.14 Å, 2 Li at 2.04–2.12 Å
O ×4 at 0.3756 0.2481 0.3889; neighbours 1 Nb at 1.99 Å, 3 Li at 2.09–2.22 Å, 2 Mn at 2.21–2.24 Å
O ×4 at 0.1246 0.2468 0.6113; neighbours 1 Nb at 1.99 Å, 3 Li at 2.09–2.21 Å, 2 Mn at 2.22–2.23 Å
O ×4 at 0.3692 0.9828 0.1136; neighbours 1 Nb at 1.97 Å, 3 Li at 2.02–2.33 Å, 2 Mn at 2.15–2.18 Å
O ×4 at 0.3623 0.4781 0.6245; neighbours 2 Mn at 2.01–2.19 Å, 1 Nb at 2.05 Å, 3 Li at 2.13–2.28 Å
O ×4 at 0.1379 0.5218 0.8760; neighbours 2 Mn at 2.00–2.18 Å, 1 Nb at 2.05 Å, 3 Li at 2.12–2.34 Å
O ×4 at 0.1307 0.0172 0.3858; neighbours 1 Nb at 1.97 Å, 3 Li at 2.03–2.28 Å, 2 Mn at 2.15–2.18 Å
Volume 156.1 Å³ per formula unit, formation energy -2.323 eV/atom

---

### GaGeTe
Space group R-3m (No. 166), 18 atoms in the conventional cell
Cell: a = 4.036 Å, c = 34.867 Å
Ga ×6 at 0.6667 0.3333 0.0812; neighbours 1 Ge at 2.43 Å, 3 Te at 2.65 Å
Ge ×6 at 0.6667 0.3333 0.0115; neighbours 1 Ga at 2.43 Å, 3 Ge at 2.46 Å
Te ×6 at 0.6667 0.3333 0.2159; neighbours 3 Ga at 2.65 Å
Volume 82.0 Å³ per formula unit, formation energy -0.295 eV/atom

---

### CeSe2
Space group P1 (No. 1), 72 atoms in the conventional cell
Cell: a = 7.287 Å, b = 15.062 Å, c = 19.022 Å, α = 81.58 °, β = 88.63 °, γ = 79.79 °
Ce: neighbours 6 to 8 Se at 2.73–4.02 Å
Se: neighbours 2 to 5 Ce at 2.73–4.02 Å, 0 to 2 Se at 2.36–2.74 Å
Volume 84.7 Å³ per formula unit, formation energy -1.767 eV/atom

---

### Er4IrCd
Space group F-43m (No. 216), 96 atoms in the conventional cell
Cell: a = 13.396 Å
Er ×16 at 0.0996 0.4004 0.0996; neighbours 3 Ir at 2.80 Å, 3 Cd at 3.36 Å, 9 Er at 3.41–3.78 Å
Er ×24 at 0.2500 0.0598 0.7500; neighbours 2 Ir at 2.76 Å, 2 Cd at 3.43 Å, 10 Er at 3.54–3.60 Å
Er ×24 at 0.0000 0.1887 0.0000; neighbours 2 Cd at 3.22 Å, 10 Er at 3.41–3.58 Å, 2 Ir at 3.41 Å
Cd ×16 at 0.8306 0.6694 0.3306; neighbours 3 Cd at 3.05 Å, 9 Er at 3.22–3.43 Å
Ir ×16 at 0.8913 0.6087 0.8913; neighbours 9 Er at 2.76–3.41 Å
Volume 150.3 Å³ per formula unit, formation energy -0.513 eV/atom
Same arrangement of atoms: MgNd4Ir, MgTm4Rh, Dy4NiCd, Tb4IrIn

---

### La4Tm11S22
Space group C2/m (No. 12), 74 atoms in the conventional cell
Cell: a = 38.773 Å, b = 3.947 Å, c = 11.265 Å, β = 91.74 °
La ×4 at 0.3957 0.5000 0.9871; neighbours 8 S at 2.93–3.04 Å
La ×4 at 0.1330 0.5000 0.6488; neighbours 8 S at 2.93–3.32 Å
Tm ×4 at 0.2024 0.0000 0.9426; neighbours 7 S at 2.67–2.85 Å
Tm ×4 at 0.0378 0.5000 0.7282; neighbours 6 S at 2.62–2.75 Å
Tm ×4 at 0.3414 0.0000 0.7002; neighbours 6 S at 2.62–2.77 Å
Tm ×4 at 0.2369 0.5000 0.6490; neighbours 6 S at 2.63–2.74 Å
Tm ×4 at 0.4304 0.5000 0.6394; neighbours 6 S at 2.63–2.75 Å
Tm ×2 at 0.5000 0.5000 0.0000; neighbours 6 S at 2.70–2.72 Å
S ×4 at 0.4130 0.5000 0.2473; neighbours 2 Tm at 2.75 Å, 3 La at 2.93–2.99 Å
S ×4 at 0.3101 0.5000 0.3081; neighbours 3 Tm at 2.74–2.85 Å, 2 La at 2.99 Å
S ×4 at 0.2201 0.5000 0.4112; neighbours 4 Tm at 2.66–2.74 Å
S ×4 at 0.0567 0.5000 0.5069; neighbours 3 Tm at 2.62 Å, 1 La at 3.32 Å
S ×4 at 0.3646 0.5000 0.5500; neighbours 3 Tm at 2.71–2.77 Å, 2 La at 2.99 Å
S ×4 at 0.4069 0.0000 0.7866; neighbours 3 Tm at 2.69–2.75 Å, 2 La at 3.04 Å
S ×4 at 0.0462 0.5000 0.9683; neighbours 3 Tm at 2.70–2.71 Å, 2 La at 3.03 Å
S ×4 at 0.1503 0.5000 0.9085; neighbours 2 Tm at 2.84 Å, 3 La at 2.93–2.98 Å
S ×4 at 0.3304 0.5000 0.8470; neighbours 3 Tm at 2.62–2.72 Å, 1 La at 2.94 Å
S ×4 at 0.4921 0.5000 0.7591; neighbours 4 Tm at 2.68–2.72 Å
S ×4 at 0.2448 0.5000 0.8816; neighbours 4 Tm at 2.63–2.81 Å
Volume 861.5 Å³ per formula unit, formation energy -2.435 eV/atom

---

### Os6C18PClO18
Space group P-1 (No. 2), 88 atoms in the conventional cell
Cell: a = 9.022 Å, b = 10.204 Å, c = 17.198 Å, α = 91.67 °, β = 91.20 °, γ = 114.59 °
P ×2 at 0.8420 0.6985 0.2488; neighbours 6 Os at 2.29–2.44 Å
Os ×2 at 0.8334 0.8777 0.3292; neighbours 3 C at 1.90–1.93 Å, 1 P at 2.29 Å, 1 Os at 3.20 Å
Os ×2 at 0.7550 0.4490 0.2479; neighbours 3 C at 1.91 Å, 1 P at 2.33 Å, 2 Os at 2.91–2.95 Å
Os ×2 at 0.4312 0.3760 0.7785; neighbours 3 C at 1.90 Å, 1 P at 2.29 Å, 3 Os at 2.95–3.20 Å
Os ×2 at 0.9370 0.0874 0.7970; neighbours 3 C at 1.88–1.95 Å, 1 P at 2.43 Å, 1 Cl at 2.50 Å
Os ×2 at 0.8289 0.6376 0.1167; neighbours 3 C at 1.91 Å, 1 P at 2.33 Å, 2 Os at 2.91–2.95 Å
Os ×2 at 0.9710 0.6713 0.3697; neighbours 3 C at 1.89–1.92 Å, 1 P at 2.44 Å, 1 Cl at 2.50 Å
C ×2 at 0.6773 0.8296 0.4104; neighbours 1 O at 1.14 Å, 1 Os at 1.93 Å
C ×2 at 0.7928 0.9065 0.7481; neighbours 1 O at 1.14 Å, 1 Os at 1.92 Å
C ×2 at 0.4338 0.5786 0.3096; neighbours 1 O at 1.15 Å, 1 Os at 1.91 Å
C ×2 at 0.9984 0.9774 0.6081; neighbours 1 O at 1.15 Å, 1 Os at 1.90 Å
C ×2 at 0.0532 0.9948 0.8465; neighbours 1 O at 1.14 Å, 1 Os at 1.88 Å
C ×2 at 0.4817 0.2345 0.8296; neighbours 1 O at 1.14 Å, 1 Os at 1.91 Å
C ×2 at 0.6736 0.4836 0.0524; neighbours 1 O at 1.14 Å, 1 Os at 1.91 Å
C ×2 at 0.2567 0.9984 0.7127; neighbours 1 O at 1.14 Å, 1 Os at 1.91 Å
C ×2 at 0.1636 0.2289 0.9605; neighbours 1 O at 1.15 Å, 1 Os at 1.91 Å
C ×2 at 0.6074 0.2953 0.1814; neighbours 1 O at 1.14 Å, 1 Os at 1.91 Å
C ×2 at 0.6546 0.3420 0.3365; neighbours 1 O at 1.14 Å, 1 Os at 1.92 Å
C ×2 at 0.8876 0.2021 0.5492; neighbours 1 O at 1.14 Å, 1 Os at 1.92 Å
C ×2 at 0.0171 0.5094 0.3948; neighbours 1 O at 1.14 Å, 1 Os at 1.92 Å
C ×2 at 0.5907 0.5308 0.8395; neighbours 1 O at 1.15 Å, 1 Os at 1.90 Å
C ×2 at 0.1919 0.9225 0.1123; neighbours 1 O at 1.14 Å, 1 Os at 1.95 Å
C ×2 at 0.9897 0.4023 0.9104; neighbours 1 O at 1.15 Å, 1 Os at 1.91 Å
C ×2 at 0.2096 0.3950 0.5653; neighbours 1 O at 1.14 Å, 1 Os at 1.89 Å
C ×2 at 0.9265 0.3877 0.2354; neighbours 1 O at 1.15 Å, 1 Os at 1.91 Å
Cl ×2 at 0.1981 0.7843 0.2790; neighbours 2 Os at 2.50 Å
O ×2 at 0.0275 0.4078 0.4151; neighbours 1 C at 1.14 Å
O ×2 at 0.5963 0.2729 0.3881; neighbours 1 C at 1.14 Å
O ×2 at 0.6888 0.6241 0.8754; neighbours 1 C at 1.15 Å
O ×2 at 0.5817 0.3941 0.0122; neighbours 1 C at 1.14 Å
O ×2 at 0.4165 0.1919 0.5426; neighbours 1 C at 1.14 Å
O ×2 at 0.7994 0.1286 0.5018; neighbours 1 C at 1.14 Å
O ×2 at 0.1557 0.1501 0.0080; neighbours 1 C at 1.15 Å
O ×2 at 0.2905 0.2022 0.2809; neighbours 1 C at 1.14 Å
O ×2 at 0.4879 0.8489 0.1389; neighbours 1 C at 1.14 Å
O ×2 at 0.5185 0.1990 0.1439; neighbours 1 C at 1.14 Å
O ×2 at 0.8974 0.8908 0.5699; neighbours 1 C at 1.15 Å
O ×2 at 0.6822 0.5633 0.4746; neighbours 1 C at 1.14 Å
O ×2 at 0.8810 0.4283 0.9247; neighbours 1 C at 1.15 Å
O ×2 at 0.6494 0.4497 0.6383; neighbours 1 C at 1.15 Å
O ×2 at 0.1219 0.9362 0.8756; neighbours 1 C at 1.14 Å
O ×2 at 0.9712 0.6501 0.7716; neighbours 1 C at 1.15 Å
O ×2 at 0.2604 0.9287 0.0569; neighbours 1 C at 1.14 Å
O ×2 at 0.6838 0.0738 0.2655; neighbours 1 C at 1.14 Å
Volume 719.0 Å³ per formula unit, formation energy -0.689 eV/atom